Crystal structure (computed, machine-learned potential, ±3 kJ/mol per atom)

Na30Zn20Ta4Si9S27O144
Space group P1 (No. 1), 234 atoms in the conventional cell
Cell: a = 8.990 Å, b = 15.097 Å, c = 21.910 Å, α = 87.90 °, β = 88.94 °, γ = 88.92 °
Na: neighbours 5 to 8 O at 2.18–3.04 Å
Ta: neighbours 6 O at 1.81–2.11 Å
Zn: neighbours 4 to 6 O at 1.83–2.35 Å
Si: neighbours 4 O at 1.58–1.74 Å
S: neighbours 4 O at 1.43–1.55 Å
O: neighbours 0 to 1 Si at 1.58–1.74 Å, 0 to 1 Zn at 1.83–2.35 Å, 0 to 3 Na at 2.18–3.04 Å, 0 to 1 S at 1.43–1.55 Å, 0 to 1 Ta at 1.81–2.11 Å
Volume 2970.7 Å³ per formula unit, formation energy -46634 kJ/mol

* * *

TaZn2 polymorphs (±7 meV/atom)

1) P6_3/mmc, 44.2 Å³ per formula unit, energy above the lowest 0 meV/atom; a = 5.008 Å, c = 16.265 Å
   Ta (0.000, 0.000, 0.091): 12 Zn at 2.91–2.95 Å, 4 Ta at 2.96–3.08 Å
   Ta (0.333, 0.667, 0.844): 12 Zn at 2.92 Å, 4 Ta at 3.05–3.08 Å
   Zn (0.161, 0.321, 0.250): 6 Zn at 2.41–2.59 Å, 6 Ta at 2.93 Å
   Zn (0.500, 0.000, 0.000): 6 Zn at 2.50–2.52 Å, 6 Ta at 2.91 Å
   Zn (0.333, 0.667, 0.127): 6 Zn at 2.50–2.52 Å, 6 Ta at 2.93–2.95 Å
2) P6_3/mmc, 44.2 Å³ per formula unit, energy above the lowest 4 meV/atom; a = 5.018 Å, c = 8.104 Å
   Ta (0.333, 0.667, 0.432): 12 Zn at 2.91–2.95 Å, 4 Ta at 2.95–3.10 Å
   Zn (0.000, 0.000, 0.500): 6 Zn at 2.52 Å, 6 Ta at 2.95 Å
   Zn (0.828, 0.172, 0.250): 6 Zn at 2.42–2.59 Å, 6 Ta at 2.91–2.93 Å